Relaxed crystal structures (calculated, ±0.03 eV per atom)

### CaMnO2
Space group I4/m (No. 87), 32 atoms in the conventional cell
Cell: a = 12.133 Å, c = 3.124 Å
Ca ×8 at 0.4174 0.3230 0.5000; neighbours 6 O at 2.31–2.50 Å
Mn ×8 at 0.8359 0.5752 0.0000; neighbours 4 O at 2.02–2.09 Å
O ×8 at 0.0972 0.3375 0.5000; neighbours 3 Mn at 2.05–2.09 Å, 2 Ca at 2.50 Å
O ×8 at 0.6699 0.5679 0.0000; neighbours 1 Mn at 2.02 Å, 4 Ca at 2.31–2.40 Å
Volume 57.5 Å³ per formula unit, formation energy -10.12 eV per formula unit

### CaMnO2
Space group P4/mmm (No. 123), 4 atoms in the conventional cell
Cell: a = 3.266 Å, c = 4.592 Å
Ca ×1 at 0.0000 0.0000 0.5000; neighbours 6 O at 2.30 Å
Mn ×1 at 0.5000 0.5000 0.0000; neighbours 6 O at 2.30 Å
O ×1 at 0.0000 0.0000 0.0000; neighbours 2 Ca at 2.30 Å, 4 Mn at 2.31 Å
O ×1 at 0.5000 0.5000 0.5000; neighbours 2 Mn at 2.30 Å, 4 Ca at 2.31 Å
Volume 49.0 Å³ per formula unit, formation energy -10.52 eV per formula unit